Reaction energies between solids at 0 K (computed)

3 NaCl + CrCl3 = Na3CrCl6
Formation energies (kJ/mol): NaCl -413; CrCl3 -553; Na3CrCl6 -1785.
ΔE = 1×(-1785) − 3×(-413) − 1×(-553) = 7 ± 7 kJ/mol

2 RbCl + ErCl3 = Rb2ErCl5
Formation energies (kJ/mol): RbCl -436; ErCl3 -970; Rb2ErCl5 -1935.
ΔE = 1×(-1935) − 2×(-436) − 1×(-970) = -93 ± 6 kJ/mol

B2O3 + 2 Na2O = Na4B2O5
Formation energies (kJ/mol): B2O3 -1294.8; Na2O -414.0; Na4B2O5 -2511.5.
ΔE = 1×(-2511.5) − 1×(-1294.8) − 2×(-414.0) ≈ -389 ± 18 kJ/mol

2 FeSe + BaSe = BaFe2Se3
Formation energies (kJ/mol): FeSe -57; BaSe -462; BaFe2Se3 -592.
ΔE = 1×(-592) − 2×(-57) − 1×(-462) = -16 ± 17 kJ/mol

Lowest-energy products of mixtures of solids, 0 K

NaCl + Lu: no products of lower energy found

La2O3 + 2 GeO2 ⟶ La2Ge2O7
Formation energies (kJ/mol): La2O3 -1792; GeO2 -580; La2Ge2O7 -3115.
ΔE = 1×(-3115) − 1×(-1792) − 2×(-580) = -163 ± 18 kJ/mol

Crystal structures (±0.7 kcal/mol per atom)

NaPr2Cl6
Space group P-3 (No. 147), 9 atoms in the conventional cell
Cell: a = 7.503 Å, c = 4.332 Å
Na ×1 at 0.0000 0.0000 0.5000; neighbours 6 Cl at 2.83 Å
Pr ×2 at 0.6667 0.3333 0.7491; neighbours 9 Cl at 2.95 Å
Cl ×6 at 0.0842 0.7008 0.7503; neighbours 1 Na at 2.83 Å, 3 Pr at 2.95 Å
Volume 211.2 Å³ per formula unit, formation energy -513 kcal/mol

Na3PrCl6
Space group Fm-3m (No. 225), 40 atoms in the conventional cell
Cell: a = 10.657 Å
Na ×8 at 0.2500 0.7500 0.7500
Na ×4 at 0.0000 0.0000 0.0000; neighbours 6 Cl at 2.64 Å
Pr ×4 at 0.0000 0.0000 0.5000; neighbours 6 Cl at 2.69 Å
Cl ×24 at 0.7522 0.0000 0.0000; neighbours 1 Na at 2.64 Å, 1 Pr at 2.69 Å
Volume 302.6 Å³ per formula unit, formation energy -493 kcal/mol

Rb2NaPrCl6
Space group Fm-3m (No. 225), 40 atoms in the conventional cell
Cell: a = 10.728 Å
Rb ×8 at 0.2500 0.2500 0.7500; neighbours 12 Cl at 3.79 Å
Na ×4 at 0.5000 0.0000 0.0000; neighbours 6 Cl at 2.67 Å
Pr ×4 at 0.5000 0.5000 0.0000; neighbours 6 Cl at 2.69 Å
Cl ×24 at 0.2512 0.0000 0.0000; neighbours 1 Na at 2.67 Å, 1 Pr at 2.69 Å, 4 Rb at 3.79 Å
Volume 308.7 Å³ per formula unit, formation energy -552 kcal/mol

Rb2NaSmCl6
Space group Fm-3m (No. 225), 40 atoms in the conventional cell
Cell: a = 10.643 Å
Rb ×8 at 0.2500 0.2500 0.2500; neighbours 12 Cl at 3.76 Å
Na ×4 at 0.5000 0.5000 0.0000; neighbours 6 Cl at 2.67 Å
Sm ×4 at 0.0000 0.0000 0.5000; neighbours 6 Cl at 2.65 Å
Cl ×24 at 0.2494 0.5000 0.0000; neighbours 1 Sm at 2.65 Å, 1 Na at 2.67 Å, 4 Rb at 3.76 Å
Volume 301.4 Å³ per formula unit, formation energy -555 kcal/mol

Rb2NaTlCl6
Space group Fm-3m (No. 225), 40 atoms in the conventional cell
Cell: a = 10.410 Å
Rb ×8 at 0.2500 0.7500 0.7500; neighbours 12 Cl at 3.68 Å
Na ×4 at 0.5000 0.0000 0.5000; neighbours 6 Cl at 2.66 Å
Tl ×4 at 0.0000 0.0000 0.5000; neighbours 6 Cl at 2.54 Å
Cl ×24 at 0.2442 0.0000 0.5000; neighbours 1 Tl at 2.54 Å, 1 Na at 2.66 Å, 4 Rb at 3.68 Å
Volume 282.0 Å³ per formula unit, formation energy -392 kcal/mol

Rb2NaVCl6
Space group Fm-3m (No. 225), 40 atoms in the conventional cell
Cell: a = 10.090 Å
Rb ×8 at 0.7500 0.2500 0.2500; neighbours 12 Cl at 3.57 Å
Na ×4 at 0.0000 0.0000 0.0000; neighbours 6 Cl at 2.67 Å
V ×4 at 0.0000 0.0000 0.5000; neighbours 6 Cl at 2.37 Å
Cl ×24 at 0.2351 0.0000 0.5000; neighbours 1 V at 2.37 Å, 1 Na at 2.67 Å, 4 Rb at 3.57 Å
Volume 256.8 Å³ per formula unit, formation energy -462 kcal/mol

Na3ScCl6
Space group Fm-3m (No. 225), 40 atoms in the conventional cell
Cell: a = 10.159 Å
Na ×8 at 0.7500 0.7500 0.2500
Na ×4 at 0.5000 0.0000 0.5000; neighbours 6 Cl at 2.63 Å
Sc ×4 at 0.0000 0.5000 0.0000; neighbours 6 Cl at 2.45 Å
Cl ×24 at 0.7415 0.0000 0.0000; neighbours 1 Sc at 2.45 Å, 1 Na at 2.63 Å
Volume 262.1 Å³ per formula unit, formation energy -494 kcal/mol

NaSm2Cl6
Space group P3 (No. 143), 27 atoms in the conventional cell
Cell: a = 12.895 Å, c = 4.315 Å
Na ×1 at 0.6667 0.3333 0.9787; neighbours 6 Cl at 2.83 Å
Na ×1 at 0.3333 0.6667 0.9797; neighbours 6 Cl at 2.83 Å
Na ×1 at 0.0000 0.0000 0.5039; neighbours 6 Cl at 2.83 Å
Sm ×3 at 0.6667 1.0000 0.7414; neighbours 9 Cl at 2.95 Å
Sm ×3 at 0.0000 0.3334 0.2408; neighbours 9 Cl at 2.90 Å
Cl ×3 at 0.1056 0.5920 0.2416; neighbours 1 Na at 2.83 Å, 3 Sm at 2.91–2.96 Å
Cl ×3 at 0.2632 0.8268 0.7421; neighbours 1 Na at 2.83 Å, 3 Sm at 2.90–2.96 Å
Cl ×3 at 0.5065 0.1029 0.7410; neighbours 1 Na at 2.83 Å, 3 Sm at 2.90–2.96 Å
Cl ×3 at 0.7414 0.1802 0.2404; neighbours 1 Na at 2.83 Å, 3 Sm at 2.90–2.96 Å
Cl ×3 at 0.7722 0.9253 0.2416; neighbours 1 Na at 2.83 Å, 3 Sm at 2.90–2.96 Å
Cl ×3 at 0.9297 0.1602 0.7402; neighbours 1 Na at 2.83 Å, 3 Sm at 2.90–2.96 Å
Volume 207.1 Å³ per formula unit, formation energy -538 kcal/mol

Lowest-energy products of mixtures of solids, 0 K

NaCl + Ti: no products of lower energy found
6 Rh2Se3 + 3 P2Se5 -> 11 Se + 2 Rh3Se8 + 6 RhPSe   -7.51 ± 1.5 eV
TbN + LaN: no products of lower energy found
MnBr2 + ZrBr4: no products of lower energy found

NaCl + Al: no products of lower energy found

WBr6 + 2 In -> W + 2 InBr3
Formation energies (kcal/mol): WBr6 -71; In 0; W 0; InBr3 -91.
ΔE = 1×(0) + 2×(-91) − 1×(-71) − 2×(0) = -111 ± 4 kcal/mol

IrI3 + 3 Cs -> Ir + 3 CsI
Formation energies (kcal/mol): IrI3 -16.6; Cs 0.0; Ir 0.0; CsI -83.2.
ΔE = 1×(0.0) + 3×(-83.2) − 1×(-16.6) − 3×(0.0) ≈ -233 ± 3 kcal/mol

8 VF5 + 10 Ti -> 3 V + 10 TiF3 + 5 VF2
Formation energies (kcal/mol): VF5 -360.517; Ti 0.000; V 0.000; TiF3 -331.288; VF2 -203.546.
ΔE = 3×(0.000) + 10×(-331.288) + 5×(-203.546) − 8×(-360.517) − 10×(0.000) ≈ -1446 ± 18 kcal/mol

Ho2S3 + La2S3 -> 2 LaHoS3
Formation energies (kcal/mol): Ho2S3 -276.0; La2S3 -287.1; LaHoS3 -284.4.
ΔE = 2×(-284.4) − 1×(-276.0) − 1×(-287.1) ≈ -6 ± 5 kcal/mol

Ho2Se3 + PbSe: no products of lower energy found

NaCl + PmCl3: no products of lower energy found

BeCl2 + TiCl4: no products of lower energy found

Tb2Te3 + W: no products of lower energy found

Yb2O3 + W: no products of lower energy found

3 MoO3 + 3 Ni → NiO + Ni2Mo3O8
Formation energies (eV): MoO3 −7.804; Ni 0.000; NiO −2.459; Ni2Mo3O8 −23.384.
ΔE = 1×(−2.459) + 1×(−23.384) − 3×(−7.804) − 3×(0.000) ≈ −2.43 ± 0.3 eV

LiF + Rh: no products of lower energy found

Reaction energies between solids at 0 K

4 NaCl + AgCl -> Na4AgCl5
Formation energies (eV): NaCl −4.278; AgCl −1.321; Na4AgCl5 −18.364.
ΔE = 1×(−18.364) − 4×(−4.278) − 1×(−1.321) ≈ 0.07 ± 0.07 eV

5 Cr2S3 + Tl2S -> 2 TlCr5S8
Formation energies (eV): Cr2S3 −4.59; Tl2S −0.87; TlCr5S8 −12.44.
ΔE = 2×(−12.44) − 5×(−4.59) − 1×(−0.87) = −1.06 ± 0.6 eV

3 GeS2 + 2 Ce2S3 -> Ce4Ge3S12
Formation energies (eV): GeS2 −1.322; Ce2S3 −12.323; Ce4Ge3S12 −29.283.
ΔE = 1×(−29.283) − 3×(−1.322) − 2×(−12.323) ≈ −0.67 ± 0.4 eV

BaS + 2 SnS -> BaSn2S3
Formation energies (eV): BaS −4.91; SnS −1.06; BaSn2S3 −7.21.
ΔE = 1×(−7.21) − 1×(−4.91) − 2×(−1.06) = −0.18 ± 0.14 eV

2 Tl2Te + HfTe2 -> HfTl4Te4
Formation energies (eV): Tl2Te −0.757; HfTe2 −2.971; HfTl4Te4 −4.611.
ΔE = 1×(−4.611) − 2×(−0.757) − 1×(−2.971) ≈ −0.13 ± 0.3 eV

2 SbBr3 + 3 RbBr -> Rb3Sb2Br9
Formation energies (eV): SbBr3 −2.60; RbBr −4.03; Rb3Sb2Br9 −17.80.
ΔE = 1×(−17.80) − 2×(−2.60) − 3×(−4.03) = −0.51 ± 0.1 eV

RbF + 3 ErF3 -> RbEr3F10
Formation energies (eV): RbF −5.779; ErF3 −17.693; RbEr3F10 −59.592.
ΔE = 1×(−59.592) − 1×(−5.779) − 3×(−17.693) ≈ −0.73 ± 0.1 eV

V2O5 + ThO2 -> ThV2O7
Formation energies (eV): V2O5 −16.271; ThO2 −12.791; ThV2O7 −29.126.
ΔE = 1×(−29.126) − 1×(−16.271) − 1×(−12.791) ≈ −0.06 ± 0.17 eV

2 NaCl + Rb2Se → Na2Se + 2 RbCl   -12 ± 5 kcal/mol
2 KF + CdI2 → 2 KI + CdF2   -5 ± 1.2 kcal/mol
4 GaCl3 + 3 HfTe2 → 2 Ga2Te3 + 3 HfCl4   -109 ± 17 kcal/mol
4 LuI3 + 3 HfO2 → 2 Lu2O3 + 3 HfI4   65 ± 10 kcal/mol
2 BaO + HfCl4 → 2 BaCl2 + HfO2   -178 ± 3 kcal/mol
GaBr3 + ScI3 → GaI3 + ScBr3   -15 ± 1.3 kcal/mol
Rb2S + ZnTe → Rb2Te + ZnS   -18 ± 3 kcal/mol
2 AlN + Sc2Te3 → Al2Te3 + 2 ScN   53 ± 7 kcal/mol

2 NaCl + BeO -> Na2O + BeCl2
Formation energies (kJ/mol): NaCl −413; BeO −611; Na2O −414; BeCl2 −501.
ΔE = 1×(−414) + 1×(−501) − 2×(−413) − 1×(−611) = 522 ± 10 kJ/mol

2 GaF3 + Y2O3 -> Ga2O3 + 2 YF3
Formation energies (kJ/mol): GaF3 −1135; Y2O3 −1924; Ga2O3 −1099; YF3 −1734.
ΔE = 1×(−1099) + 2×(−1734) − 2×(−1135) − 1×(−1924) = −373 ± 20 kJ/mol

3 Cs2S + 2 YCl3 -> 6 CsCl + Y2S3
Formation energies (kJ/mol): Cs2S −361; YCl3 −1018; CsCl −444; Y2S3 −1175.
ΔE = 6×(−444) + 1×(−1175) − 3×(−361) − 2×(−1018) = −720 ± 40 kJ/mol

K2O + BaS -> K2S + BaO
Formation energies (kJ/mol): K2O −350.1; BaS −473.4; K2S −362.9; BaO −552.8.
ΔE = 1×(−362.9) + 1×(−552.8) − 1×(−350.1) − 1×(−473.4) ≈ −92 ± 11 kJ/mol

3 CaTe + 2 ScI3 -> 3 CaI2 + Sc2Te3
Formation energies (kJ/mol): CaTe −365.5; ScI3 −501.3; CaI2 −537.3; Sc2Te3 −690.5.
ΔE = 3×(−537.3) + 1×(−690.5) − 3×(−365.5) − 2×(−501.3) ≈ −203 ± 40 kJ/mol

3 Li2O + Gd2Se3 -> 3 Li2Se + Gd2O3
Formation energies (kJ/mol): Li2O −601.0; Gd2Se3 −1044.3; Li2Se −420.7; Gd2O3 −1839.1.
ΔE = 3×(−420.7) + 1×(−1839.1) − 3×(−601.0) − 1×(−1044.3) ≈ −254 ± 40 kJ/mol

2 NaCl + ZnO → Na2O + ZnCl2
Formation energies (kcal/mol): NaCl -98.7; ZnO -84.2; Na2O -98.9; ZnCl2 -100.4.
ΔE = 1×(-98.9) + 1×(-100.4) − 2×(-98.7) − 1×(-84.2) ≈ 82 ± 2 kcal/mol

3 BeCl2 + Al2S3 → 3 BeS + 2 AlCl3
Formation energies (kcal/mol): BeCl2 -120; Al2S3 -153; BeS -62; AlCl3 -170.
ΔE = 3×(-62) + 2×(-170) − 3×(-120) − 1×(-153) = -13 ± 7 kcal/mol

3 BeBr2 + Gd2S3 → 3 BeS + 2 GdBr3
Formation energies (kcal/mol): BeBr2 -84.7; Gd2S3 -276.1; BeS -61.6; GdBr3 -193.8.
ΔE = 3×(-61.6) + 2×(-193.8) − 3×(-84.7) − 1×(-276.1) ≈ -42 ± 7 kcal/mol